Relaxed crystal structure (calculated, from a machine-learned potential, ±0.7 kcal/mol per atom)

### Mg2Al3Si6O18
Space group P1 (No. 1), 58 atoms in the conventional cell
Cell: a = 9.396 Å, b = 9.417 Å, c = 9.481 Å, α = 61.21 °, β = 87.73 °, γ = 85.23 °
Mg ×1 at 0.2492 0.1323 0.6672; neighbours 6 O at 2.03–2.34 Å
Mg ×1 at 0.7544 0.8715 0.2632; neighbours 4 O at 1.95–2.11 Å
Mg ×1 at 0.2577 0.6786 0.6610; neighbours 4 O at 1.96–2.04 Å
Mg ×1 at 0.7600 0.1886 0.6307; neighbours 6 O at 1.88–2.39 Å
Al ×1 at 0.1860 0.5252 0.4817; neighbours 5 O at 1.77–2.05 Å
Al ×1 at 0.6961 0.5361 0.4595; neighbours 5 O at 1.75–1.96 Å
Al ×1 at 0.3204 0.0149 0.4300; neighbours 5 O at 1.78–1.97 Å
Al ×1 at 0.8083 0.0027 0.4679; neighbours 5 O at 1.75–1.93 Å
Al ×1 at 0.2441 0.9998 0.0271; neighbours 4 O at 1.73–1.79 Å
Al ×1 at 0.7172 0.9585 0.9372; neighbours 2 O at 1.82 Å
Si ×1 at 0.5709 0.7570 0.5765; neighbours 4 O at 1.59–1.65 Å
Si ×1 at 0.5552 0.2298 0.4111; neighbours 4 O at 1.60–1.67 Å
Si ×1 at 0.9182 0.6588 0.5998; neighbours 4 O at 1.60–1.65 Å
Si ×1 at 0.9659 0.3446 0.4310; neighbours 4 O at 1.60–1.67 Å
Si ×1 at 0.6407 0.7140 0.9235; neighbours 2 O at 1.63–1.65 Å
Si ×1 at 0.6366 0.2404 0.0681; neighbours 2 O at 1.64 Å, 1 Si at 2.43 Å
Si ×1 at 0.8151 0.4389 0.9548; neighbours 2 O at 1.62–1.65 Å, 1 Si at 2.43 Å
Si ×1 at 0.9008 0.6553 0.0975; neighbours 2 O at 1.62–1.67 Å
Si ×1 at 0.4705 0.2439 0.8176; neighbours 4 O at 1.59–1.66 Å
Si ×1 at 0.4714 0.7001 0.1913; neighbours 4 O at 1.58–1.70 Å
Si ×1 at 0.0308 0.9076 0.8313; neighbours 4 O at 1.58–1.69 Å
Si ×1 at 0.0097 0.1389 0.1742; neighbours 4 O at 1.57–1.73 Å
O ×1 at 0.2024 0.6802 0.2809; neighbours 1 O at 1.53 Å, 1 Al at 1.77 Å
O ×1 at 0.6154 0.5782 0.6066; neighbours 1 Si at 1.59 Å, 1 Al at 1.75 Å
O ×1 at 0.3066 0.4750 0.6448; neighbours 1 O at 1.45 Å, 1 Al at 1.80 Å, 1 Mg at 2.01 Å
O ×1 at 0.2877 0.0773 0.2240; neighbours 1 O at 1.54 Å, 1 Al at 1.78 Å
O ×1 at 0.6032 0.3835 0.4224; neighbours 1 Si at 1.60 Å, 1 Al at 1.92 Å, 1 Mg at 2.39 Å
O ×1 at 0.8848 0.8179 0.6197; neighbours 1 Si at 1.60 Å, 1 Al at 1.75 Å
O ×1 at 0.2222 0.9099 0.6273; neighbours 1 O at 1.46 Å, 1 Al at 1.89 Å, 2 Mg at 2.04–2.34 Å
O ×1 at 0.9105 0.1827 0.4447; neighbours 1 Si at 1.60 Å, 1 Al at 1.93 Å, 1 Mg at 2.24 Å
O ×1 at 0.1223 0.3380 0.5117; neighbours 1 Si at 1.67 Å, 1 Al at 1.80 Å, 1 Mg at 2.09 Å
O ×1 at 0.8496 0.6741 0.4381; neighbours 1 Si at 1.62 Å, 1 Al at 1.96 Å, 1 Mg at 1.97 Å
O ×1 at 0.0907 0.6304 0.5783; neighbours 1 Si at 1.64 Å, 1 Al at 1.81 Å, 1 Mg at 1.96 Å
O ×1 at 0.3932 0.1610 0.4709; neighbours 1 Si at 1.67 Å, 1 Al at 1.79 Å, 1 Mg at 2.18 Å
O ×1 at 0.8474 0.3868 0.5380; neighbours 1 Si at 1.63 Å, 1 Al at 1.82 Å, 1 Mg at 1.88 Å
O ×1 at 0.6570 0.8976 0.4352; neighbours 1 Si at 1.61 Å, 1 Al at 1.91 Å, 1 Mg at 1.95 Å
O ×1 at 0.4039 0.8138 0.5161; neighbours 1 Si at 1.65 Å, 1 Al at 1.78 Å, 1 Mg at 1.96 Å
O ×1 at 0.6626 0.0838 0.5402; neighbours 1 Si at 1.63 Å, 1 Al at 1.78 Å, 1 Mg at 1.89 Å
O ×1 at 0.5697 0.7433 0.7563; neighbours 2 Si at 1.63 Å
O ×1 at 0.5828 0.2436 0.2333; neighbours 2 Si at 1.64 Å
O ×1 at 0.8752 0.5045 0.7729; neighbours 2 Si at 1.62–1.65 Å
O ×1 at 0.9718 0.4917 0.2470; neighbours 2 Si at 1.62 Å
O ×1 at 0.3265 0.1542 0.8527; neighbours 1 Si at 1.59 Å, 1 Al at 1.79 Å, 1 Mg at 2.03 Å
O ×1 at 0.6150 0.6995 0.2809; neighbours 1 Si at 1.62 Å, 1 Al at 1.79 Å, 1 Mg at 2.11 Å
O ×1 at 0.4006 0.8798 0.1067; neighbours 1 Si at 1.58 Å, 1 Al at 1.73 Å
O ×1 at 0.1713 0.9486 0.8873; neighbours 1 Si at 1.58 Å, 1 Al at 1.79 Å, 1 Mg at 2.12 Å
O ×1 at 0.6145 0.1444 0.8017; neighbours 1 Si at 1.62 Å, 1 Al at 1.82 Å, 1 Mg at 1.98 Å
O ×1 at 0.8841 0.0292 0.2817; neighbours 1 Si at 1.61 Å, 1 Al at 1.79 Å, 1 Mg at 2.07 Å
O ×1 at 0.0771 0.0666 0.0659; neighbours 1 Si at 1.57 Å, 1 Al at 1.73 Å
O ×1 at 0.8793 0.0119 0.8148; neighbours 1 Si at 1.63 Å, 1 Al at 1.83 Å, 1 Mg at 2.03 Å
O ×1 at 0.3450 0.5791 0.3128; neighbours 1 O at 1.53 Å, 1 Si at 1.70 Å, 1 Al at 2.05 Å
O ×1 at 0.4352 0.3870 0.6303; neighbours 1 O at 1.45 Å, 1 Si at 1.66 Å
O ×1 at 0.1519 0.1255 0.2911; neighbours 1 O at 1.54 Å, 1 Si at 1.73 Å, 1 Al at 1.97 Å
O ×1 at 0.0821 0.9838 0.6363; neighbours 1 O at 1.46 Å, 1 Si at 1.69 Å, 1 Mg at 2.30 Å
O ×1 at 0.4966 0.3032 0.9473; neighbours 2 Si at 1.61–1.65 Å
O ×1 at 0.5178 0.6337 0.0636; neighbours 2 Si at 1.64 Å
O ×1 at 0.0143 0.7139 0.9430; neighbours 2 Si at 1.63–1.67 Å
O ×1 at 0.9508 0.3287 0.0730; neighbours 2 Si at 1.63–1.65 Å
Volume 366.3 Å³ per formula unit, formation energy −1699 kcal/mol